Crystal structures (computed, ±3 kJ/mol per atom)

LiMnP3O9
Space group R3 (No. 146), 42 atoms in the conventional cell
Cell: a = 10.250 Å, c = 6.931 Å
Li ×3 at 0.0000 0.0000 0.3556
Mn ×3 at 0.0000 0.0000 0.9747
P ×9 at 0.5651 0.9976 0.4831
O ×9 at 0.6762 0.9601 0.6028
O ×9 at 0.8846 0.0637 0.1974
O ×9 at 0.7940 0.8687 0.8352
Volume 210.2 Å³ per formula unit, formation energy -3314 kJ/mol
Same arrangement of atoms: LiVP3O9, MgNiP3O9, LiNiP3O9, LiFeP3O9

---

LiMnPO4
Space group P-1 (No. 2), 14 atoms in the conventional cell
Cell: a = 4.982 Å, b = 5.097 Å, c = 8.204 Å, α = 104.43 °, β = 92.26 °, γ = 118.46 °
Li ×2 at 0.1604 0.6395 0.3894
Mn ×2 at 0.5584 0.8176 0.8177
P ×2 at 0.7615 0.8931 0.2543
O ×2 at 0.3557 0.1215 0.9258
O ×2 at 0.8064 0.2077 0.3678
O ×2 at 0.9394 0.1227 0.7371
O ×2 at 0.5120 0.6204 0.3065
Volume 87.1 Å³ per formula unit, formation energy -1718 kJ/mol